Reactions of BaO with oxides of the 5d metals (calculated, from a machine-learned potential, ±11 kJ/mol)

- Hf: reaction HfO2 + 2 BaO = Ba2HfO4, reaction energy per formula unit formed -144 kJ/mol
- Os: reaction OsO2 + 2 BaO = Ba2OsO4, reaction energy per formula unit formed -134 kJ/mol
- Ir: reaction IrO2 + 2 BaO = Ba2IrO4, reaction energy per formula unit formed -105 kJ/mol

* * *

Reactions of TiO2 with oxides of the alkali metals (±10 kJ/mol)

element,reaction,reaction energy per formula unit formed (kJ/mol)
Li,Li2O + TiO2 ⟶ Li2TiO3,-124
Na,Na2O + TiO2 ⟶ Na2TiO3,-181
K,K2O + TiO2 ⟶ K2TiO3,-237
Rb,Rb2O + TiO2 ⟶ Rb2TiO3,-243
Cs,Cs2O + TiO2 ⟶ Cs2TiO3,-234

* * *

Reactions of WO3 with oxides of group 3 (±30 kJ/mol)

| element | reaction | energy per formula unit of product (kJ/mol) |
| --- | --- | --- |
| Sc | Sc2O3 + 3 WO3 ⟶ Sc2W3O12 | −27 |
| Y | Y2O3 + 3 WO3 ⟶ Y2W3O12 | −80 |
| La | La2O3 + 3 WO3 ⟶ La2W3O12 | −252 |

* * *

Reactions of SrO with oxides of group 6 (±2 kcal/mol)

element	reaction	energy per formula unit of product (kcal/mol)
Cr	CrO3 + SrO -> SrCrO4	-59
Mo	MoO3 + SrO -> SrMoO4	-54
W	WO3 + SrO -> SrWO4	-49

* * *

Reactions of SrO with oxides of group 7 (±8 kJ/mol)

element,reaction,reaction energy per formula unit formed (kJ/mol),change in volume (%)
Mn,MnO2 + SrO -> SrMnO3,-112,-6.1
Tc,TcO2 + SrO -> SrTcO3,-86,-6.4
Re,ReO2 + SrO -> SrReO3,-41,-4.6

* * *

Reactions of SrO with oxides of group 14 (±0.12 eV)

element	reaction	energy per formula unit of product (eV)
Si	SiO2 + 2 SrO → Sr2SiO4	-2.13
Ge	GeO2 + 2 SrO → Sr2GeO4	-1.87
Sn	SnO2 + 2 SrO → Sr2SnO4	-1.02
Pb	PbO2 + 2 SrO → Sr2PbO4	-1.19

* * *

Reactions of Tb2O3 with oxides of the 4d metals (±0.18 eV)

element,reaction,reaction energy per formula unit formed (eV)
Zr,2 ZrO2 + Tb2O3 = Tb2Zr2O7,-0.03
Mo,2 MoO2 + Tb2O3 = Tb2Mo2O7,0.30
Ru,2 RuO2 + Tb2O3 = Tb2Ru2O7,-0.48

* * *

Reactions of BeO with oxides of the alkali metals (±8 kJ/mol)

Na: reaction Na2O + BeO → Na2BeO2; energy per formula unit of product -30 kJ/mol. K: reaction K2O + BeO → K2BeO2; energy per formula unit of product -54 kJ/mol. Cs: reaction Cs2O + BeO → Cs2BeO2; energy per formula unit of product -49 kJ/mol.

* * *

Reactions of EuO with oxides of the lanthanides (±11 kJ/mol)

element	reaction	energy per formula unit of product (kJ/mol)
Dy	Dy2O3 + EuO → EuDy2O4	-3
Ho	Ho2O3 + EuO → EuHo2O4	-3
Er	Er2O3 + EuO → EuEr2O4	-4
Tm	Tm2O3 + EuO → EuTm2O4	-7
Lu	Lu2O3 + EuO → EuLu2O4	-9

* * *

Reactions of SnO2 with oxides of group 12 (±8 kJ/mol)

element  reaction             reaction energy per formula unit formed (kJ/mol)
Zn       ZnO + SnO2 ⟶ ZnSnO3  13
Cd       CdO + SnO2 ⟶ CdSnO3  -11
Hg       HgO + SnO2 ⟶ HgSnO3  19